Crystal structures (calculated, machine-learned potential, ±0.05 eV per atom)

### Ti2WNi
Space group Imm2 (No. 44), 8 atoms in the conventional cell
Cell: a = 3.184 Å, b = 4.246 Å, c = 8.797 Å
Ti ×2 at 0.0000 0.5000 0.3709; neighbours 4 Ni at 2.65 Å, 4 W at 2.74–3.04 Å, 6 Ti at 2.81–3.18 Å
Ti ×2 at 0.0000 0.0000 0.1341; neighbours 4 W at 2.66 Å, 4 Ni at 2.66–3.10 Å, 6 Ti at 2.81–3.18 Å
Ni ×2 at 0.5000 0.0000 0.3769; neighbours 4 W at 2.65–3.11 Å, 8 Ti at 2.65–3.10 Å
W ×2 at 0.5000 0.5000 0.1180; neighbours 4 Ni at 2.65–3.11 Å, 8 Ti at 2.66–3.04 Å, 2 W at 3.18 Å
Volume 59.5 Å³ per formula unit, formation energy -0.10 eV per formula unit

### ZrTiNi
Space group Amm2 (No. 38), 24 atoms in the conventional cell
Cell: a = 8.231 Å, b = 5.269 Å, c = 9.174 Å
Zr ×4 at 0.1827 0.0000 0.6785; neighbours 7 Ni at 2.86–3.23 Å, 5 Ti at 2.97–3.06 Å, 4 Zr at 3.01–3.18 Å
Zr ×4 at 0.2918 0.5000 0.8464; neighbours 5 Ni at 2.77–3.22 Å, 7 Ti at 3.07–3.17 Å, 4 Zr at 3.18–3.43 Å
Ti ×2 at 0.0000 0.5000 0.6387; neighbours 6 Ni at 2.43–2.71 Å, 6 Zr at 3.06 Å
Ti ×4 at 0.5000 0.7483 0.5923; neighbours 4 Ti at 2.57–2.72 Å, 2 Ni at 2.59 Å, 6 Zr at 3.03–3.17 Å
Ti ×2 at 0.5000 0.0000 0.8323; neighbours 2 Ni at 2.56 Å, 4 Ti at 2.57–2.72 Å, 6 Zr at 2.97–3.15 Å
Ni ×4 at 0.2500 0.0000 0.9976; neighbours 4 Ti at 2.43–2.59 Å, 2 Ni at 2.62 Å, 6 Zr at 2.98–3.22 Å
Ni ×4 at 0.0000 0.7431 0.8996; neighbours 4 Ni at 2.56–2.71 Å, 2 Ti at 2.58–2.71 Å, 6 Zr at 2.77–3.23 Å
Volume 49.7 Å³ per formula unit, formation energy -0.66 eV per formula unit

### ZrTi2Ni9
Space group R3m (No. 160), 36 atoms in the conventional cell
Cell: a = 5.155 Å, c = 18.882 Å
Zr ×3 at 0.6667 0.3333 0.5528; neighbours 12 Ni at 2.58–2.66 Å, 7 Ti at 3.57–4.15 Å
Ti ×3 at 0.3333 0.6667 0.4488; neighbours 12 Ni at 2.55–2.60 Å, 3 Zr at 3.57 Å, 3 Ti at 3.70 Å
Ti ×3 at 0.3333 0.6667 0.6662; neighbours 12 Ni at 2.58 Å, 4 Zr at 3.67–4.15 Å, 3 Ti at 3.70 Å
Ni ×9 at 0.1699 0.8301 0.3351; neighbours 8 Ni at 2.49–2.63 Å, 3 Ti at 2.58–2.60 Å, 1 Zr at 2.66 Å
Ni ×9 at 0.8411 0.6822 0.4416; neighbours 8 Ni at 2.46–2.70 Å, 3 Ti at 2.58 Å, 1 Zr at 2.62 Å
Ni ×9 at 0.1603 0.3206 0.5563; neighbours 8 Ni at 2.48–2.68 Å, 2 Ti at 2.55–2.59 Å, 2 Zr at 2.58 Å
Volume 144.8 Å³ per formula unit, formation energy -5.39 eV per formula unit